## Crystal structure (computed, machine-learned potential, ±0.03 eV/atom)

### FeCu3Tl2Te4
Space group P-4m2 (No. 115), 10 atoms in the conventional cell
Cell: a = 4.065 Å, c = 14.884 Å
Tl ×2 at 0.5000 0.0000 0.7309; neighbours 4 Te at 3.37 Å
Fe ×1 at 0.5000 0.5000 0.0000; neighbours 4 Te at 2.62 Å, 4 Cu at 2.87 Å
Cu ×1 at 0.0000 0.0000 0.5000; neighbours 4 Te at 2.64 Å, 4 Cu at 2.87 Å
Cu ×1 at 0.0000 0.0000 0.0000; neighbours 4 Te at 2.62 Å, 4 Fe at 2.87 Å
Cu ×1 at 0.5000 0.5000 0.5000; neighbours 4 Te at 2.64 Å, 4 Cu at 2.87 Å
Te ×2 at 0.0000 0.5000 0.8890; neighbours 2 Fe at 2.62 Å, 2 Cu at 2.62 Å
Te ×2 at 0.5000 0.0000 0.3869; neighbours 4 Cu at 2.64 Å, 4 Tl at 3.37 Å
Volume 246.0 Å³ per formula unit, formation energy -0.185 eV/atom